Lowest-energy products of mixtures of solids, 0 K (computed, machine-learned potential)

NbI5 + 5 Li -> Nb + 5 LiI   -1084 ± 20 kJ/mol
In2Se3 + CaSe: no products of lower energy found
TiO2 + Tc2O7: no products of lower energy found
Yb2S3 + Y -> YS + 2 YbS   -375 ± 20 kJ/mol
YF3 + Lu: no products of lower energy found
PuS2 + 4 Li -> Pu + 2 Li2S   -372 ± 60 kJ/mol
2 CeF4 + 2 Hg -> 2 CeF3 + Hg2F2   -99 ± 20 kJ/mol
SrS + Al: no products of lower energy found
Pm2S3 + Re: no products of lower energy found
ZrCl4 + Ta: no products of lower energy found


BeO + Pu: no products of lower energy found
AlI3 + PtI4: no products of lower energy found


3 Na2O + 2 Er ⟶ 6 Na + Er2O3   -157 ± 5 kcal/mol
CeO2 + BaO ⟶ BaCeO3   -9 ± 1.9 kcal/mol
In2Se3 + 3 Be ⟶ 2 In + 3 BeSe   -70 ± 7 kcal/mol
Bi2Te3 + 3 Ca ⟶ 2 Bi + 3 CaTe   -242 ± 7 kcal/mol
CaI2 + Lu: no products of lower energy found
InF3 + EuF3: no products of lower energy found
KI + LiI: no products of lower energy found
3 PtCl2 + 2 V ⟶ 3 Pt + 2 VCl3   -187 ± 5 kcal/mol
2 SnCl2 + 2 TlCl3 ⟶ SnCl4 + Tl2SnCl6   -70 ± 2 kcal/mol
Bi2Se3 + MnSe ⟶ MnBi2Se4   -1 ± 5 kcal/mol


ZrCl4 + Pd: no products of lower energy found
SiBr4 + PbBr2: no products of lower energy found
HgTe + Na2Te: no products of lower energy found
GdCl3 + ScCl3: no products of lower energy found
CCl3 + BeCl2: no products of lower energy found
NiCl2 + 2 Cs ⟶ Ni + 2 CsCl   -5.96 ± 0.1 eV
MoSe2 + Pb: no products of lower energy found
OsBr4 + PBr5: no products of lower energy found
Sc2S3 + NiS: no products of lower energy found
HgI2 + CdI2: no products of lower energy found